Relaxed crystal structure (calculated, ±0.7 kcal/mol per atom)

### CaMg6CoO8
Space group P4/mmm (No. 123), 16 atoms in the conventional cell
Cell: a = 4.304 Å, c = 8.527 Å
Ca ×1; neighbours 6 O at 2.15–2.26 Å
Mg ×1; neighbours 6 O at 2.01–2.15 Å
Mg ×1; neighbours 6 O at 2.11–2.15 Å
Mg ×4; neighbours 6 O at 2.08–2.18 Å
Co ×1; neighbours 6 O at 2.15 Å
O ×2; neighbours 5 Mg at 2.01–2.15 Å, 1 Ca at 2.26 Å
O ×2; neighbours 5 Mg at 2.11–2.15 Å, 1 Co at 2.15 Å
O ×2; neighbours 2 Co at 2.15 Å, 2 Ca at 2.15 Å, 2 Mg at 2.18 Å
O ×2; neighbours 6 Mg at 2.08–2.15 Å
Volume 158.0 Å³ per formula unit, formation energy -1047 kcal/mol
Same arrangement of atoms: Mg6MnCrO8, Mg6CoMnO8, LiMg6MnO8, NaMg6YO8